Relaxed crystal structures (computed, ±0.05 eV/atom)

### TaRu3
Space group P-6m2 (No. 187), 4 atoms in the conventional cell
Cell: a = 2.754 Å, c = 8.857 Å
Ta ×1 at 0.6667 0.3333 0.5000
Ru ×1 at 0.6667 0.3333 0.0000
Ru ×2 at 0.3333 0.6667 0.7641
Volume 58.2 Å³ per formula unit, formation energy 0.029 eV/atom

### Ag2MgV4O11
Space group P1 (No. 1), 18 atoms in the conventional cell
Cell: a = 3.603 Å, b = 7.536 Å, c = 8.224 Å, α = 82.47 °, β = 77.36 °, γ = 76.50 °
Mg ×1 at 0.3151 0.3922 0.9710
V ×1 at 0.3800 0.8420 0.3924
V ×1 at 0.6255 0.1392 0.6113
V ×1 at 0.1435 0.8781 0.8304
V ×1 at 0.8359 0.1465 0.2152
Ag ×1 at 0.0994 0.4838 0.3279
Ag ×1 at 0.8904 0.5339 0.6778
O ×1 at 0.5220 0.7005 0.2457
O ×1 at 0.4745 0.3089 0.7423
O ×1 at 0.3635 0.6977 0.5673
O ×1 at 0.6674 0.2836 0.4010
O ×1 at 0.2154 0.6568 0.9040
O ×1 at 0.7884 0.3476 0.0649
O ×1 at 0.0051 0.9956 0.9944
O ×1 at 0.6630 0.9100 0.7606
O ×1 at 0.1662 0.0605 0.6068
O ×1 at 0.8368 0.9246 0.3974
O ×1 at 0.3436 0.0900 0.2228
Volume 211.1 Å³ per formula unit, formation energy -2.087 eV/atom

### Li7Co3Mn2O12
Space group P1 (No. 1), 24 atoms in the conventional cell
Cell: a = 5.605 Å, b = 6.339 Å, c = 6.355 Å, α = 96.90 °, β = 116.09 °, γ = 102.72 °
Li ×1 at 0.2482 0.3310 0.8304
Li ×1 at 0.7637 0.0199 0.4942
Li ×1 at 0.2408 0.6514 0.1641
Li ×1 at 0.7529 0.3355 0.8368
Li ×1 at 0.2454 0.0095 0.5027
Li ×1 at 0.7565 0.6537 0.1727
Li ×1 at 0.9911 0.3332 0.3327
Mn ×1 at 0.0035 0.0081 0.0071
Mn ×1 at 0.4902 0.6579 0.6601
Co ×1 at 0.5028 0.0025 0.0012
Co ×1 at 0.9994 0.6641 0.6644
Co ×1 at 0.5014 0.3332 0.3334
O ×1 at 0.3697 0.0122 0.2325
O ×1 at 0.8717 0.6814 0.9011
O ×1 at 0.3874 0.3531 0.5808
O ×1 at 0.8648 0.9933 0.2243
O ×1 at 0.3677 0.6776 0.8958
O ×1 at 0.8620 0.3503 0.5755
O ×1 at 0.1459 0.6730 0.4428
O ×1 at 0.6110 0.3159 0.0908
O ×1 at 0.1293 0.9867 0.7678
O ×1 at 0.6284 0.6542 0.4335
O ×1 at 0.1306 0.3142 0.0869
O ×1 at 0.6356 0.9882 0.7686
Volume 191.6 Å³ per formula unit, formation energy -1.956 eV/atom

### AgNO3
Space group Pbca (No. 61), 40 atoms in the conventional cell
Cell: a = 6.874 Å, b = 7.215 Å, c = 10.104 Å
Ag ×8 at 0.3740 0.4814 0.3742
N ×8 at 0.6246 0.8668 0.4057
O ×8 at 0.7435 0.9847 0.3648
O ×8 at 0.4915 0.2062 0.6739
O ×8 at 0.8796 0.1735 0.0265
Volume 62.6 Å³ per formula unit, formation energy -0.281 eV/atom

* * *

Relaxed crystal structure (±0.7 kcal/mol per atom)

Li2VP2O7
Space group C2/c (No. 15), 48 atoms in the conventional cell
Cell: a = 15.274 Å, b = 4.934 Å, c = 8.823 Å, β = 114.30 °
Li ×8 at 0.8086 0.3578 0.9457; neighbours 4 O at 1.88–1.98 Å
V ×4 at 0.0000 0.5000 0.5000; neighbours 4 O at 2.00–2.06 Å
P ×8 at 0.1038 0.1294 0.8152; neighbours 4 O at 1.49–1.63 Å
O ×8 at 0.1020 0.6570 0.4397; neighbours 1 P at 1.53 Å, 1 Li at 1.98 Å, 1 V at 2.00 Å
O ×8 at 0.1089 0.7367 0.1642; neighbours 1 P at 1.52 Å, 1 Li at 1.94 Å, 1 V at 2.06 Å
O ×8 at 0.1772 0.9137 0.8900; neighbours 1 P at 1.49 Å, 2 Li at 1.88–1.92 Å
O ×4 at 0.0000 0.9787 0.7500; neighbours 2 P at 1.63 Å
Volume 151.5 Å³ per formula unit, formation energy -695 kcal/mol